## Polymorphs of PbGeO3 (computed, ±7 meV/atom)

A) R-3, 83.4 Å³ per formula unit, relative energy 2 meV/atom; a = 15.488 Å, c = 7.227 Å
   Ge: 4 O at 1.74–1.77 Å
   Pb: 5 O at 2.25–2.55 Å
   O: 1 to 2 Ge at 1.74–1.77 Å, 0 to 3 Pb at 2.25–2.55 Å
B) Pm-3m, 55.3 Å³ per formula unit, relative energy 170 meV/atom; a = 3.810 Å
   Ge: 6 O at 1.91 Å
   Pb: 12 O at 2.69 Å
   O: 2 Ge at 1.91 Å, 4 Pb at 2.69 Å
C) P2/c, 79.4 Å³ per formula unit, relative energy 13 meV/atom; a = 11.451 Å, b = 7.205 Å, c = 13.237 Å, β = 119.3 °
   Ge: 4 O at 1.71–1.77 Å
   Pb: 4 to 5 O at 2.22–3.03 Å
   O: 1 to 2 Ge at 1.71–1.77 Å, 0 to 3 Pb at 2.22–3.03 Å
D) R-3, 75.5 Å³ per formula unit, relative energy 0 meV/atom; a = 4.983 Å, c = 21.066 Å
   Ge: 6 O at 1.88 Å, 3 Ge at 2.88 Å
   Pb: 3 O at 2.21 Å
   O: 2 Ge at 1.88 Å, 1 Pb at 2.21 Å

---

## Polymorphs of PbH4P2O8 (±2 kcal/mol)

a) P-1, 169.3 Å³ per formula unit, energy above the lowest 0.0 kcal/mol; a = 6.037 Å, b = 7.899 Å, c = 8.321 Å, α = 107.8 °, β = 103.9 °, γ = 106.4 °
   P: 4 O at 1.49–1.58 Å
   H: 1 O at 0.98 Å
   Pb: 8 O at 2.36–2.98 Å
   O: 0 to 1 H at 0.98 Å, 1 P at 1.49–1.58 Å, 0 to 2 Pb at 2.36–2.98 Å
b) P-1, 167.1 Å³ per formula unit, energy above the lowest 7.2 kcal/mol; a = 5.560 Å, b = 7.793 Å, c = 8.548 Å, α = 70.9 °, β = 73.4 °, γ = 89.0 °
   P: 4 O at 1.48–1.59 Å
   H: 1 O at 0.98–1.02 Å
   Pb: 7 O at 2.40–2.85 Å
   O: 0 to 1 H at 0.98–1.02 Å, 1 P at 1.48–1.59 Å, 0 to 2 Pb at 2.40–2.85 Å

---

## Polymorphs of PbH6CNBr3 (±8 kJ/mol)

A) Pm, 205.3 Å³ per formula unit, relative energy 7.3 kJ/mol
   H: 0 to 1 N at 1.02 Å, 0 to 1 C at 1.09 Å
   Pb: 6 Br at 2.87–3.06 Å
   C: 3 H at 1.09 Å, 1 N at 1.49 Å
   Br: 2 Pb at 2.87–3.06 Å
   N: 3 H at 1.02 Å, 1 C at 1.49 Å
B) P1, 202.0 Å³ per formula unit, relative energy 1.9 kJ/mol
   H: 0 to 1 C at 1.08 Å, 0 to 1 N at 1.02 Å
   Pb: 6 Br at 2.93–3.07 Å
   C: 3 H at 1.08 Å, 1 N at 1.48 Å
   Br: 2 Pb at 2.93–3.07 Å
   N: 3 H at 1.02 Å, 1 C at 1.48 Å
C) Pnma, 200.6 Å³ per formula unit, relative energy 0.0 kJ/mol
   H: 0 to 1 N at 1.03 Å, 0 to 1 C at 1.09 Å
   Pb: 6 Br at 2.97 Å
   C: 3 H at 1.09 Å, 1 N at 1.49 Å
   Br: 2 Pb at 2.97 Å
   N: 3 H at 1.03 Å, 1 C at 1.49 Å